Relaxed crystal structures (computed, ±0.7 kcal/mol per atom)

### TiO
Space group I4/mmm (No. 139), 24 atoms in the conventional cell
Cell: a = 2.795 Å, c = 34.049 Å
Ti ×4 at 0.0000 0.0000 0.5630; neighbours 4 O at 2.05 Å, 4 Ti at 2.79 Å
Ti ×4 at 0.5000 0.5000 0.6324; neighbours 5 O at 2.06–2.24 Å, 4 Ti at 2.79 Å
Ti ×4 at 0.5000 0.5000 0.7852; neighbours 5 O at 2.05–2.22 Å, 4 Ti at 2.79 Å
O ×4 at 0.0000 0.0000 0.8018; neighbours 5 Ti at 2.05–2.24 Å
O ×4 at 0.5000 0.5000 0.8505; neighbours 5 Ti at 2.06–2.22 Å
O ×4 at 0.0000 0.0000 0.9525; neighbours 4 Ti at 2.05 Å
Volume 22.2 Å³ per formula unit, formation energy -118 kcal/mol

---

### Ba4Cl6O
Space group P6_3mc (No. 186), 22 atoms in the conventional cell
Cell: a = 9.905 Å, c = 7.520 Å
Ba ×2 at 0.3333 0.6667 0.4298; neighbours 1 O at 2.50 Å, 9 Cl at 3.16–3.75 Å
Ba ×6 at 0.6095 0.8047 0.9953; neighbours 1 O at 2.49 Å, 7 Cl at 3.11–3.40 Å
Cl ×6 at 0.4705 0.9409 0.7099; neighbours 6 Ba at 3.16–3.75 Å
Cl ×6 at 0.2900 0.1450 0.8940; neighbours 4 Ba at 3.11–3.24 Å
O ×2 at 0.3333 0.6667 0.0978; neighbours 4 Ba at 2.49 Å
Volume 319.5 Å³ per formula unit, formation energy -767 kcal/mol
Same arrangement of atoms: K6ZnS4, Na6FeSe4, Rb6HgS4, Eu4Cl6O